## Crystal structures (calculated, ±0.03 eV/atom)

SnSb4S7
Space group P2_1/m (No. 11), 24 atoms in the conventional cell
Cell: a = 11.190 Å, b = 3.842 Å, c = 13.896 Å, β = 104.66 °
Sn ×2; neighbours 7 S at 2.66–3.22 Å
Sb ×2; neighbours 3 S at 2.51–2.54 Å
Sb ×2; neighbours 3 S at 2.43–2.52 Å
Sb ×2; neighbours 5 S at 2.46–2.83 Å
Sb ×2; neighbours 5 S at 2.45–2.83 Å
S ×2; neighbours 3 Sb at 2.51–2.67 Å
S ×2; neighbours 2 Sb at 2.52 Å
S ×2; neighbours 3 Sb at 2.45–2.83 Å
S ×2; neighbours 1 Sb at 2.43 Å, 2 Sn at 2.71 Å
S ×2; neighbours 2 Sb at 2.54 Å, 2 Sn at 3.22 Å
S ×2; neighbours 3 Sb at 2.46–2.83 Å, 2 Sn at 3.06 Å
S ×2; neighbours 1 Sn at 2.66 Å, 2 Sb at 2.66 Å
Volume 289.0 Å³ per formula unit, formation energy -0.335 eV/atom

---

Sr3Sb4S9
Space group Pna2_1 (No. 33), 64 atoms in the conventional cell
Cell: a = 16.263 Å, b = 23.883 Å, c = 4.052 Å
Sr ×4; neighbours 8 S at 2.99–3.16 Å
Sr ×4; neighbours 8 S at 3.01–3.17 Å
Sr ×4; neighbours 8 S at 2.99–3.27 Å
Sb ×4; neighbours 4 S at 2.43–2.84 Å
Sb ×4; neighbours 4 S at 2.43–2.87 Å
Sb ×4; neighbours 3 S at 2.42–2.56 Å
Sb ×4; neighbours 3 S at 2.45–2.62 Å
S ×4; neighbours 2 Sb at 2.56–2.80 Å, 2 Sr at 3.17–3.23 Å
S ×4; neighbours 2 Sb at 2.46–2.87 Å, 3 Sr at 3.04–3.16 Å
S ×4; neighbours 1 Sb at 2.43 Å, 4 Sr at 2.99–3.14 Å
S ×4; neighbours 1 Sb at 2.43 Å, 4 Sr at 2.99–3.12 Å
S ×4; neighbours 2 Sb at 2.47–2.84 Å, 1 Sr at 3.10 Å
S ×4; neighbours 2 Sb at 2.52–2.62 Å, 1 Sr at 3.03 Å
S ×4; neighbours 1 Sb at 2.45 Å, 4 Sr at 3.00–3.09 Å
S ×4; neighbours 1 Sb at 2.42 Å, 4 Sr at 3.05–3.27 Å
S ×4; neighbours 2 Sb at 2.46–2.75 Å, 1 Sr at 3.03 Å
Volume 393.4 Å³ per formula unit, formation energy -1.155 eV/atom

---

Tl3SbS4
Space group P-1 (No. 2), 16 atoms in the conventional cell
Cell: a = 6.227 Å, b = 6.325 Å, c = 11.548 Å, α = 94.11 °, β = 98.47 °, γ = 104.05 °
Tl ×2; neighbours 8 S at 3.07–3.56 Å
Tl ×2; neighbours 7 S at 3.10–3.60 Å
Tl ×2; neighbours 5 S at 2.99–3.28 Å
Sb ×2; neighbours 4 S at 2.33–2.36 Å
S ×2; neighbours 1 Sb at 2.34 Å, 5 Tl at 3.07–3.60 Å
S ×2; neighbours 1 Sb at 2.34 Å, 5 Tl at 3.10–3.55 Å
S ×2; neighbours 1 Sb at 2.33 Å, 5 Tl at 3.19–3.41 Å
S ×2; neighbours 1 Sb at 2.36 Å, 5 Tl at 2.99–3.46 Å
Volume 216.8 Å³ per formula unit, formation energy -0.310 eV/atom

---

TlSbS2
Space group P-1 (No. 2), 8 atoms in the conventional cell
Cell: a = 6.061 Å, b = 6.109 Å, c = 6.400 Å, α = 100.28 °, β = 112.95 °, γ = 97.80 °
Tl ×2; neighbours 6 S at 3.04–3.43 Å
Sb ×2; neighbours 4 S at 2.42–2.90 Å
S ×2; neighbours 2 Sb at 2.46–2.60 Å, 3 Tl at 3.04–3.43 Å
S ×2; neighbours 2 Sb at 2.42–2.90 Å, 3 Tl at 3.06–3.18 Å
Volume 104.6 Å³ per formula unit, formation energy -0.340 eV/atom